Crystal structure (calculated, ±0.03 eV/atom)

### ZrMoWO8
Space group P3m1 (No. 156), 11 atoms in the conventional cell
Cell: a = 5.889 Å, c = 5.877 Å
Zr ×1 at 0.6667 0.3333 0.0014
Mo ×1 at 0.0000 0.0000 0.2982
W ×1 at 0.3333 0.6667 0.7021
O ×1 at 0.0000 0.0000 0.5873
O ×1 at 0.3333 0.6667 0.4097
O ×3 at 0.3313 0.1656 0.2002
O ×3 at 0.0002 0.5001 0.8003
Volume 176.5 Å³ per formula unit, formation energy -2.491 eV/atom

* * *

Crystal structures (±5 kJ/mol per atom)

### Mg14NbB
Space group P1 (No. 1), 16 atoms in the conventional cell
Cell: a = 6.082 Å, b = 6.365 Å, c = 9.338 Å, α = 89.67 °, β = 84.37 °, γ = 74.24 °
Mg ×1 at 0.9195 0.8441 0.3399; neighbours 11 Mg at 2.98–3.50 Å
Mg ×1 at 0.3358 0.9869 0.4169; neighbours 10 Mg at 3.05–3.46 Å
Mg ×1 at 0.3834 0.3461 0.8425; neighbours 1 B at 2.41 Å, 9 Mg at 2.85–3.39 Å, 1 Nb at 2.96 Å
Mg ×1 at 0.3751 0.4611 0.3721; neighbours 10 Mg at 2.97–3.48 Å
Mg ×1 at 0.8352 0.3997 0.8735; neighbours 1 B at 2.50 Å, 10 Mg at 2.90–3.36 Å, 2 Nb at 3.06–3.56 Å
Mg ×1 at 0.9049 0.3708 0.3535; neighbours 11 Mg at 3.04–3.42 Å
Mg ×1 at 0.0537 0.6307 0.6332; neighbours 9 Mg at 2.89–3.42 Å, 1 Nb at 3.14 Å
Mg ×1 at 0.0912 0.6741 0.0336; neighbours 1 B at 2.49 Å, 9 Mg at 2.85–3.52 Å, 1 Nb at 3.06 Å
Mg ×1 at 0.5738 0.6507 0.6258; neighbours 1 B at 2.57 Å, 10 Mg at 2.89–3.38 Å, 1 Nb at 3.01 Å
Mg ×1 at 0.5860 0.6831 0.1375; neighbours 1 B at 2.43 Å, 1 Nb at 2.92 Å, 10 Mg at 2.97–3.27 Å
Mg ×1 at 0.7253 0.1241 0.6018; neighbours 1 Nb at 2.91 Å, 10 Mg at 2.98–3.48 Å
Mg ×1 at 0.6770 0.1581 0.1291; neighbours 1 Nb at 2.93 Å, 10 Mg at 2.99–3.47 Å
Mg ×1 at 0.1837 0.9772 0.7827; neighbours 1 B at 2.46 Å, 8 Mg at 2.94–3.46 Å, 2 Nb at 3.12–3.25 Å
Mg ×1 at 0.2126 0.1077 0.0890; neighbours 11 Mg at 2.99–3.52 Å, 1 Nb at 3.30 Å
Nb ×1 at 0.6820 0.8984 0.8704; neighbours 1 B at 2.14 Å, 12 Mg at 2.91–3.56 Å
B ×1 at 0.4607 0.6871 0.8984; neighbours 1 Nb at 2.14 Å, 6 Mg at 2.41–2.57 Å
Volume 346.1 Å³ per formula unit, formation energy 220 kJ/mol

---

### LaGeI
Space group P-3m1 (No. 164), 6 atoms in the conventional cell
Cell: a = 4.369 Å, c = 11.511 Å
La ×2 at 0.0000 0.0000 0.1764; neighbours 6 Ge at 3.17–3.31 Å, 3 I at 3.27 Å
Ge ×2 at 0.3333 0.6667 0.9905; neighbours 3 Ge at 2.53 Å, 6 La at 3.17–3.31 Å
I ×2 at 0.6667 0.3333 0.6426; neighbours 3 La at 3.27 Å
Volume 95.1 Å³ per formula unit, formation energy −361 kJ/mol

---

### PrIClO13
Space group P2_1/c (No. 14), 64 atoms in the conventional cell
Cell: a = 15.651 Å, b = 5.894 Å, c = 12.144 Å, β = 106.41 °
Pr ×4 at 0.5341 0.0163 0.6654; neighbours 8 O at 2.28–2.81 Å
I ×4 at 0.4093 0.4493 0.5350; neighbours 6 O at 1.74–2.17 Å, 1 I at 3.24 Å
Cl ×4 at 0.9436 0.3875 0.8139; neighbours 4 O at 1.40–1.48 Å
O ×4 at 0.4217 0.1621 0.4755; neighbours 1 I at 1.87 Å, 2 Pr at 2.28–2.62 Å
O ×4 at 0.4226 0.2859 0.6717; neighbours 1 I at 1.88 Å, 2 Pr at 2.34–2.38 Å
O ×4 at 0.7203 0.0558 0.7394; neighbours 1 O at 1.20 Å, 1 Pr at 2.81 Å
O ×4 at 0.7758 0.9083 0.7575; neighbours 1 O at 1.20 Å
O ×4 at 0.2082 0.9779 0.4841; neighbours 1 O at 1.20 Å
O ×4 at 0.4376 0.7005 0.6330; neighbours 1 I at 1.87 Å, 2 Pr at 2.36–2.60 Å
O ×4 at 0.2949 0.4900 0.4785; neighbours 1 I at 1.74 Å
O ×4 at 0.5527 0.4089 0.5858; neighbours 2 I at 1.92–2.17 Å, 1 Pr at 2.55 Å
O ×4 at 0.9332 0.2115 0.8956; neighbours 1 Cl at 1.48 Å
O ×4 at 0.8746 0.3793 0.7107; neighbours 1 Cl at 1.40 Å
O ×4 at 0.0295 0.3831 0.7985; neighbours 1 Cl at 1.41 Å
O ×4 at 0.9330 0.5793 0.8868; neighbours 1 Cl at 1.47 Å
O ×4 at 0.7476 0.0221 0.4170; neighbours 1 O at 1.20 Å
Volume 268.6 Å³ per formula unit, formation energy −797 kJ/mol

---

### LiCrVP2O8F2
Space group P1 (No. 1), 45 atoms in the conventional cell
Cell: a = 7.158 Å, b = 7.737 Å, c = 10.052 Å, α = 67.43 °, β = 75.05 °, γ = 87.12 °
Li ×1 at 0.3188 0.0671 0.4952; neighbours 1 F at 1.89 Å, 4 O at 2.01–2.17 Å
Li ×1 at 0.0135 0.6014 0.1664; neighbours 1 F at 1.89 Å, 4 O at 2.01–2.20 Å
Li ×1 at 0.3511 0.2629 0.8402; neighbours 1 F at 1.90 Å, 4 O at 2.01–2.12 Å
V ×1 at 0.9897 0.0021 0.0005; neighbours 4 O at 1.76–1.99 Å, 2 F at 1.88–1.96 Å
V ×1 at 0.6687 0.3336 0.3328; neighbours 4 O at 1.80–1.97 Å, 2 F at 1.90 Å
V ×1 at 0.3365 0.6664 0.6656; neighbours 4 O at 1.79–1.97 Å, 2 F at 1.93 Å
Cr ×1 at 0.5017 0.5025 0.0022; neighbours 2 F at 1.91–1.96 Å, 4 O at 1.92–1.99 Å
Cr ×1 at 0.8333 0.1657 0.6658; neighbours 2 F at 1.93 Å, 4 O at 1.94–1.98 Å
Cr ×1 at 0.1657 0.8327 0.3335; neighbours 4 O at 1.93–1.95 Å, 2 F at 1.94 Å
P ×1 at 0.5631 0.0665 0.1841; neighbours 4 O at 1.50–1.59 Å
P ×1 at 0.0986 0.2649 0.1497; neighbours 4 O at 1.51–1.57 Å
P ×1 at 0.7655 0.6014 0.4813; neighbours 4 O at 1.51–1.57 Å
P ×1 at 0.2391 0.3977 0.5213; neighbours 4 O at 1.50–1.58 Å
P ×1 at 0.9075 0.7282 0.8528; neighbours 4 O at 1.50–1.57 Å
P ×1 at 0.4232 0.9373 0.8114; neighbours 4 O at 1.50–1.56 Å
O ×1 at 0.5294 0.2340 0.0534; neighbours 1 P at 1.51 Å, 1 Cr at 1.95 Å
O ×1 at 0.1160 0.2168 0.0132; neighbours 1 P at 1.53 Å, 1 V at 1.99 Å, 1 Li at 2.01 Å
O ×1 at 0.8887 0.3307 0.1951; neighbours 1 P at 1.57 Å, 1 V at 1.81 Å, 1 Li at 2.20 Å
O ×1 at 0.5533 0.1160 0.3198; neighbours 1 P at 1.54 Å, 1 V at 1.97 Å, 1 Li at 2.02 Å
O ×1 at 0.1326 0.1002 0.2815; neighbours 1 P at 1.51 Å, 1 Cr at 1.95 Å
O ×1 at 0.2229 0.4411 0.1095; neighbours 1 P at 1.53 Å, 1 Cr at 1.99 Å, 1 Li at 2.01 Å
O ×1 at 0.7782 0.5522 0.3436; neighbours 1 P at 1.55 Å, 1 V at 1.95 Å, 1 Li at 2.04 Å
O ×1 at 0.4465 0.3302 0.4687; neighbours 1 P at 1.58 Å, 1 V at 1.80 Å, 1 Li at 2.17 Å
O ×1 at 0.5582 0.1072 0.7698; neighbours 1 P at 1.53 Å, 1 Cr at 1.96 Å, 1 Li at 2.02 Å
O ×1 at 0.7780 0.0095 0.1332; neighbours 1 P at 1.59 Å, 1 V at 1.76 Å
O ×1 at 0.1114 0.2242 0.5609; neighbours 1 P at 1.52 Å, 1 Cr at 1.98 Å, 1 Li at 2.01 Å
O ×1 at 0.7957 0.4313 0.6109; neighbours 1 P at 1.51 Å, 1 Cr at 1.94 Å
O ×1 at 0.2018 0.5654 0.3938; neighbours 1 P at 1.50 Å, 1 Cr at 1.94 Å
O ×1 at 0.8961 0.7713 0.4380; neighbours 1 P at 1.51 Å, 1 Cr at 1.93 Å
O ×1 at 0.2219 0.0125 0.8614; neighbours 1 P at 1.56 Å, 1 V at 1.86 Å, 1 Li at 2.10 Å
O ×1 at 0.4369 0.8946 0.2260; neighbours 1 P at 1.50 Å, 1 Cr at 1.94 Å
O ×1 at 0.5543 0.6628 0.5303; neighbours 1 P at 1.57 Å, 1 V at 1.79 Å
O ×1 at 0.2403 0.4364 0.6592; neighbours 1 P at 1.53 Å, 1 V at 1.97 Å, 1 Li at 2.12 Å
O ×1 at 0.7712 0.5615 0.8996; neighbours 1 P at 1.50 Å, 1 Cr at 1.92 Å
O ×1 at 0.8736 0.9000 0.7270; neighbours 1 P at 1.50 Å, 1 Cr at 1.94 Å
O ×1 at 0.4245 0.8976 0.6722; neighbours 1 P at 1.54 Å, 1 V at 1.96 Å, 1 Li at 2.06 Å
O ×1 at 0.1150 0.6631 0.7990; neighbours 1 P at 1.57 Å, 1 V at 1.79 Å
O ×1 at 0.9158 0.7722 0.9898; neighbours 1 P at 1.56 Å, 1 V at 1.93 Å, 1 Li at 2.03 Å
O ×1 at 0.4555 0.7665 0.9383; neighbours 1 P at 1.50 Å, 1 Cr at 1.93 Å
F ×1 at 0.7775 0.1710 0.4866; neighbours 1 V at 1.90 Å, 1 Cr at 1.93 Å
F ×1 at 0.5588 0.4976 0.1792; neighbours 1 V at 1.91 Å, 1 Cr at 1.91 Å
F ×1 at 0.8872 0.1621 0.8449; neighbours 1 V at 1.88 Å, 1 Cr at 1.93 Å
F ×1 at 0.1046 0.8317 0.1564; neighbours 1 Li at 1.89 Å, 1 Cr at 1.94 Å, 1 V at 1.96 Å
F ×1 at 0.4431 0.4990 0.8235; neighbours 1 Li at 1.90 Å, 1 V at 1.93 Å, 1 Cr at 1.96 Å
F ×1 at 0.2266 0.8347 0.5096; neighbours 1 Li at 1.89 Å, 1 V at 1.93 Å, 1 Cr at 1.94 Å
Volume 165.3 Å³ per formula unit, formation energy −3787 kJ/mol